Relaxed crystal structures (calculated, ±0.03 eV/atom)

PbWO4
Space group P2_1/c (No. 14), 24 atoms in the conventional cell
Cell: a = 7.539 Å, b = 4.885 Å, c = 10.565 Å, β = 114.10 °
Pb ×4 at 0.6793 0.2199 0.6604
W ×4 at 0.1506 0.2548 0.0415
O ×4 at 0.9263 0.0645 0.5802
O ×4 at 0.3333 0.3995 0.1945
O ×4 at 0.0965 0.9372 0.1215
O ×4 at 0.3068 0.1252 0.9658
Volume 88.8 Å³ per formula unit, formation energy -1.943 eV/atom

PbWO4
Space group P2_1/c (No. 14), 24 atoms in the conventional cell
Cell: a = 7.558 Å, b = 5.622 Å, c = 8.166 Å, β = 107.11 °
Pb ×4 at 0.3523 0.2525 0.0689
W ×4 at 0.1779 0.7511 0.7587
O ×4 at 0.8297 0.2485 0.4595
O ×4 at 0.3620 0.9781 0.8401
O ×4 at 0.3644 0.5239 0.8409
O ×4 at 0.0037 0.4919 0.7502
Volume 82.9 Å³ per formula unit, formation energy -1.924 eV/atom

PbWO4
Space group P2_1/c (No. 14), 24 atoms in the conventional cell
Cell: a = 5.558 Å, b = 4.951 Å, c = 13.522 Å, β = 107.54 °
Pb ×4 at 0.8287 0.6927 0.8502
W ×4 at 0.3847 0.2496 0.9228
O ×4 at 0.2706 0.5443 0.9842
O ×4 at 0.6035 0.9403 0.9366
O ×4 at 0.0858 0.1168 0.8540
O ×4 at 0.4561 0.3929 0.8125
Volume 88.7 Å³ per formula unit, formation energy -1.960 eV/atom

Pb3WO6
Space group P2_1/c (No. 14), 40 atoms in the conventional cell
Cell: a = 8.007 Å, b = 8.474 Å, c = 10.019 Å, β = 92.00 °
Pb ×4 at 0.7294 0.5055 0.7371
Pb ×4 at 0.5204 0.2983 0.9974
Pb ×4 at 0.7779 0.4690 0.2807
W ×4 at 0.9857 0.3056 0.0114
O ×4 at 0.5403 0.4961 0.1408
O ×4 at 0.8360 0.2456 0.1408
O ×4 at 0.7633 0.3398 0.9037
O ×4 at 0.1772 0.2987 0.1175
O ×4 at 0.0595 0.4662 0.8900
O ×4 at 0.9713 0.8645 0.0831
Volume 169.9 Å³ per formula unit, formation energy -1.597 eV/atom